# Crystal structures (calculated, machine-learned potential, ±0.05 eV/atom)

### CsAg2B15O24
Space group P2_12_12 (No. 18), 168 atoms in the conventional cell
Cell: a = 17.665 Å, b = 21.997 Å, c = 5.128 Å
Cs ×4 at 0.1737 0.9196 0.0498; neighbours 12 O at 3.06–4.06 Å
Ag ×4 at 0.1689 0.1839 0.4456; neighbours 6 O at 2.32–2.73 Å
Ag ×4 at 0.4519 0.1168 0.0787; neighbours 3 O at 2.27–2.41 Å
B ×4 at 0.2123 0.5801 0.7701; neighbours 3 O at 1.34–1.38 Å
B ×4 at 0.9700 0.8041 0.9185; neighbours 3 O at 1.35–1.38 Å
B ×2 at 0.0000 0.0000 0.2990; neighbours 4 O at 1.47 Å
B ×4 at 0.9339 0.2338 0.6421; neighbours 3 O at 1.34–1.39 Å
B ×4 at 0.9583 0.8970 0.2304; neighbours 3 O at 1.34–1.40 Å
B ×4 at 0.0573 0.2841 0.6379; neighbours 4 O at 1.45–1.48 Å
B ×4 at 0.1749 0.7509 0.3395; neighbours 3 O at 1.35–1.39 Å
B ×4 at 0.2378 0.2718 0.0043; neighbours 3 O at 1.35–1.38 Å
B ×4 at 0.3807 0.8845 0.2973; neighbours 3 O at 1.35–1.38 Å
B ×4 at 0.6046 0.0370 0.9418; neighbours 3 O at 1.36–1.38 Å
B ×4 at 0.1967 0.0796 0.8902; neighbours 3 O at 1.35–1.38 Å
B ×4 at 0.1580 0.3241 0.3457; neighbours 3 O at 1.34–1.38 Å
B ×4 at 0.6296 0.9705 0.5879; neighbours 3 O at 1.35–1.39 Å
B ×4 at 0.2175 0.6672 0.0672; neighbours 4 O at 1.44–1.48 Å
B ×4 at 0.4031 0.5446 0.4303; neighbours 3 O at 1.34–1.38 Å
B ×2 at 0.5000 0.0000 0.6737; neighbours 4 O at 1.45–1.50 Å
O ×4 at 0.7188 0.4395 0.8647; neighbours 2 B at 1.38 Å, 1 Cs at 3.23 Å
O ×4 at 0.5797 0.2640 0.1821; neighbours 2 B at 1.35–1.46 Å, 1 Ag at 2.73 Å
O ×4 at 0.9551 0.1947 0.8425; neighbours 2 B at 1.38 Å, 1 Cs at 3.55 Å
O ×4 at 0.1087 0.2803 0.4128; neighbours 2 B at 1.34–1.47 Å, 1 Ag at 2.38 Å
O ×4 at 0.7568 0.7860 0.0909; neighbours 2 B at 1.35–1.48 Å, 1 Ag at 2.34 Å
O ×4 at 0.3244 0.1274 0.1135; neighbours 2 B at 1.36–1.47 Å, 1 Ag at 2.27 Å
O ×4 at 0.2245 0.1316 0.7897; neighbours 2 B at 1.35–1.48 Å, 1 Ag at 2.32 Å
O ×4 at 0.9662 0.5470 0.1506; neighbours 2 B at 1.36–1.50 Å, 1 Ag at 2.41 Å
O ×4 at 0.5654 0.1562 0.2305; neighbours 2 B at 1.35–1.48 Å, 1 Ag at 2.32 Å
O ×4 at 0.2936 0.8189 0.8612; neighbours 2 B at 1.36 Å, 1 Cs at 3.22 Å
O ×4 at 0.8521 0.9593 0.7693; neighbours 2 B at 1.36 Å, 1 Cs at 3.06 Å
O ×4 at 0.3634 0.9341 0.1494; neighbours 2 B at 1.36 Å, 1 Cs at 3.41 Å
O ×4 at 0.1360 0.7778 0.5387; neighbours 2 B at 1.37 Å, 1 Cs at 4.06 Å
O ×4 at 0.5042 0.4451 0.8643; neighbours 2 B at 1.34–1.47 Å, 1 Cs at 3.22 Å
O ×4 at 0.1507 0.5058 0.1725; neighbours 2 B at 1.38 Å, 1 Cs at 3.81 Å
O ×4 at 0.1876 0.5510 0.5560; neighbours 2 B at 1.34 Å
O ×4 at 0.4323 0.4939 0.5347; neighbours 2 B at 1.34–1.48 Å, 2 Cs at 3.27–3.89 Å
O ×4 at 0.8376 0.6219 0.4807; neighbours 2 B at 1.38 Å, 1 Cs at 3.88 Å
O ×4 at 0.0205 0.7223 0.5523; neighbours 2 B at 1.34–1.45 Å
O ×4 at 0.2716 0.2889 0.7729; neighbours 2 B at 1.38 Å, 1 Cs at 3.17 Å
O ×4 at 0.5568 0.9713 0.5094; neighbours 2 B at 1.35–1.45 Å
O ×4 at 0.0556 0.1562 0.1032; neighbours 2 B at 1.36 Å, 1 Ag at 2.73 Å
O ×4 at 0.4230 0.6012 0.5261; neighbours 2 B at 1.38 Å, 1 Ag at 2.44 Å
O ×4 at 0.1654 0.6936 0.2521; neighbours 2 B at 1.35–1.44 Å
Volume 498.1 Å³ per formula unit, formation energy −2.529 eV/atom

---

### AgH2BOF4
Space group Pbca (No. 61), 72 atoms in the conventional cell
Cell: a = 7.556 Å, b = 13.014 Å, c = 8.057 Å
Ag ×8 at 0.3938 0.8395 0.2383; neighbours 2 O at 2.35 Å, 2 F at 2.59–2.63 Å
B ×8 at 0.1108 0.6259 0.3620; neighbours 4 F at 1.38–1.41 Å
H ×8 at 0.1632 0.9667 0.4137; neighbours 1 O at 0.97 Å
H ×8 at 0.3412 0.1353 0.0127; neighbours 1 O at 0.97 Å
O ×8 at 0.1514 0.8929 0.4013; neighbours 2 H at 0.97 Å, 2 Ag at 2.35 Å
F ×8 at 0.1638 0.6843 0.2230; neighbours 1 B at 1.41 Å
F ×8 at 0.0226 0.9610 0.8097; neighbours 1 B at 1.38 Å
F ×8 at 0.0020 0.8122 0.9601; neighbours 1 B at 1.40 Å, 1 Ag at 2.59 Å
F ×8 at 0.2617 0.5983 0.4530; neighbours 1 B at 1.40 Å, 1 Ag at 2.63 Å
Volume 99.0 Å³ per formula unit, formation energy −2.081 eV/atom

---

### Ag2B8O13
Space group Pc (No. 7), 92 atoms in the conventional cell
Cell: a = 11.887 Å, b = 7.713 Å, c = 10.464 Å, β = 100.04 °
Ag ×2 at 0.0830 0.8766 0.5346; neighbours 5 O at 2.28–2.73 Å
Ag ×2 at 0.3874 0.1480 0.6903; neighbours 6 O at 2.49–2.70 Å
Ag ×2 at 0.6123 0.6481 0.8095; neighbours 6 O at 2.49–2.70 Å
Ag ×2 at 0.9157 0.3796 0.9651; neighbours 5 O at 2.27–2.75 Å
B ×2 at 0.0045 0.4036 0.7215; neighbours 3 O at 1.35–1.40 Å
B ×2 at 0.1393 0.1566 0.7592; neighbours 4 O at 1.46–1.48 Å
B ×2 at 0.1229 0.3416 0.5619; neighbours 3 O at 1.34–1.39 Å
B ×2 at 0.2378 0.6663 0.8857; neighbours 3 O at 1.34–1.39 Å
B ×2 at 0.2984 0.2363 0.9541; neighbours 3 O at 1.35–1.38 Å
B ×2 at 0.3271 0.6998 0.6920; neighbours 4 O at 1.45–1.49 Å
B ×2 at 0.3964 0.8548 0.8967; neighbours 3 O at 1.34–1.38 Å
B ×2 at 0.4424 0.5640 0.5456; neighbours 3 O at 1.35–1.38 Å
B ×2 at 0.5574 0.0637 0.9541; neighbours 3 O at 1.35–1.38 Å
B ×2 at 0.6034 0.3551 0.6030; neighbours 3 O at 1.34–1.38 Å
B ×2 at 0.6725 0.1998 0.8076; neighbours 4 O at 1.45–1.49 Å
B ×2 at 0.7014 0.7367 0.5458; neighbours 3 O at 1.35–1.38 Å
B ×2 at 0.7620 0.1664 0.6140; neighbours 3 O at 1.34–1.39 Å
B ×2 at 0.8771 0.8417 0.9380; neighbours 3 O at 1.34–1.39 Å
B ×2 at 0.8607 0.6568 0.7406; neighbours 4 O at 1.45–1.48 Å
B ×2 at 0.9954 0.9038 0.7784; neighbours 3 O at 1.35–1.40 Å
O ×2 at 0.0607 0.2805 0.8010; neighbours 2 B at 1.36–1.46 Å, 2 Ag at 2.70–2.75 Å
O ×2 at 0.0355 0.4365 0.6012; neighbours 2 B at 1.39 Å, 1 Ag at 2.32 Å
O ×2 at 0.0858 0.9847 0.7431; neighbours 2 B at 1.35–1.47 Å, 1 Ag at 2.33 Å
O ×2 at 0.1498 0.6093 0.9445; neighbours 2 B at 1.37 Å
O ×2 at 0.1691 0.2057 0.6325; neighbours 2 B at 1.34–1.48 Å, 1 Ag at 2.60 Å
O ×2 at 0.2471 0.1444 0.8498; neighbours 2 B at 1.35–1.46 Å, 1 Ag at 2.56 Å
O ×2 at 0.2429 0.6265 0.7620; neighbours 2 B at 1.34–1.45 Å
O ×2 at 0.3231 0.7637 0.9600; neighbours 2 B at 1.38 Å, 1 Ag at 2.49 Å
O ×2 at 0.2663 0.7785 0.5717; neighbours 2 B at 1.36–1.47 Å, 1 Ag at 2.28 Å
O ×2 at 0.3900 0.3412 0.9404; neighbours 2 B at 1.38 Å
O ×2 at 0.3967 0.8367 0.7691; neighbours 2 B at 1.34–1.49 Å, 1 Ag at 2.53 Å
O ×2 at 0.4090 0.5691 0.6621; neighbours 2 B at 1.35–1.47 Å, 1 Ag at 2.70 Å
O ×2 at 0.4687 0.9609 0.9784; neighbours 2 B at 1.37 Å, 1 Ag at 2.70 Å
O ×2 at 0.5312 0.4612 0.5214; neighbours 2 B at 1.37 Å, 1 Ag at 2.70 Å
O ×2 at 0.5906 0.0691 0.8375; neighbours 2 B at 1.35–1.47 Å, 1 Ag at 2.70 Å
O ×2 at 0.6031 0.3368 0.7306; neighbours 2 B at 1.34–1.49 Å, 1 Ag at 2.53 Å
O ×2 at 0.6099 0.8417 0.5594; neighbours 2 B at 1.38 Å
O ×2 at 0.7334 0.2785 0.9280; neighbours 2 B at 1.36–1.47 Å, 1 Ag at 2.27 Å
O ×2 at 0.6768 0.2641 0.5397; neighbours 2 B at 1.38 Å, 1 Ag at 2.49 Å
O ×2 at 0.7568 0.1264 0.7376; neighbours 2 B at 1.34–1.45 Å
O ×2 at 0.7526 0.6449 0.6502; neighbours 2 B at 1.35–1.46 Å, 1 Ag at 2.56 Å
O ×2 at 0.8310 0.7056 0.8675; neighbours 2 B at 1.34–1.48 Å, 1 Ag at 2.60 Å
O ×2 at 0.8499 0.1092 0.5552; neighbours 2 B at 1.37 Å
O ×2 at 0.9139 0.4846 0.7564; neighbours 2 B at 1.35–1.47 Å, 1 Ag at 2.33 Å
O ×2 at 0.9644 0.9368 0.8986; neighbours 2 B at 1.39 Å, 1 Ag at 2.32 Å
O ×2 at 0.9393 0.7805 0.6989; neighbours 2 B at 1.36–1.45 Å, 2 Ag at 2.71–2.73 Å
Volume 236.1 Å³ per formula unit, formation energy −2.384 eV/atom

---

### Ag3BO3
Space group R-3c (No. 167), 84 atoms in the conventional cell
Cell: a = 9.852 Å, c = 13.431 Å
Ag ×36 at 0.1633 0.3349 0.2091; neighbours 2 O at 2.11 Å
B ×12 at 0.3333 0.6667 0.2912; neighbours 3 O at 1.38 Å
O ×36 at 0.8573 0.9939 0.1241; neighbours 1 B at 1.38 Å, 2 Ag at 2.11 Å
Volume 94.1 Å³ per formula unit, formation energy −1.056 eV/atom

---

### AgBO3
Space group C2/c (No. 15), 20 atoms in the conventional cell
Cell: a = 8.936 Å, b = 4.597 Å, c = 6.797 Å, β = 129.39 °
Ag ×4 at 0.7500 0.2500 0.5000; neighbours 6 O at 1.96–2.66 Å
B ×4 at 0.5000 0.2732 0.7500; neighbours 3 O at 1.36–1.41 Å
O ×8 at 0.6476 0.4078 0.7770; neighbours 1 B at 1.36 Å, 2 Ag at 1.96–2.66 Å
O ×4 at 0.0000 0.5326 0.2500; neighbours 1 B at 1.41 Å, 2 Ag at 2.01 Å
Volume 53.9 Å³ per formula unit, formation energy −1.216 eV/atom

---

### AgB3O5
Space group Pna2_1 (No. 33), 36 atoms in the conventional cell
Cell: a = 10.240 Å, b = 8.294 Å, c = 3.871 Å
Ag ×4 at 0.4202 0.9057 0.7403; neighbours 4 O at 2.36–2.46 Å
B ×4 at 0.6621 0.7481 0.0918; neighbours 3 O at 1.35–1.38 Å
B ×4 at 0.6877 0.4619 0.2803; neighbours 4 O at 1.42–1.55 Å
B ×4 at 0.5293 0.3989 0.8215; neighbours 4 O at 1.40–1.54 Å
O ×4 at 0.5323 0.7463 0.1864; neighbours 2 B at 1.38–1.46 Å, 1 Ag at 2.46 Å
O ×4 at 0.7021 0.8927 0.9590; neighbours 2 B at 1.37–1.44 Å, 1 Ag at 2.36 Å
O ×4 at 0.7358 0.6139 0.1297; neighbours 2 B at 1.35–1.47 Å, 1 Ag at 2.42 Å
O ×4 at 0.6355 0.3548 0.0295; neighbours 2 B at 1.40–1.42 Å, 1 Ag at 2.38 Å
O ×4 at 0.5729 0.5080 0.5222; neighbours 3 B at 1.51–1.55 Å
Volume 82.2 Å³ per formula unit, formation energy −2.308 eV/atom

---

### Ag2B8O13
Space group P2_1/c (No. 14), 92 atoms in the conventional cell
Cell: a = 11.883 Å, b = 7.716 Å, c = 10.467 Å, β = 100.04 °
Ag ×4 at 0.9163 0.8718 0.4651; neighbours 5 O at 2.27–2.74 Å
Ag ×4 at 0.6125 0.6025 0.3097; neighbours 6 O at 2.49–2.70 Å
B ×4 at 0.9956 0.3465 0.2785; neighbours 3 O at 1.35–1.40 Å
B ×4 at 0.8608 0.5935 0.2406; neighbours 4 O at 1.45–1.48 Å
B ×4 at 0.8772 0.4087 0.4381; neighbours 3 O at 1.34–1.39 Å
B ×4 at 0.7621 0.0839 0.1142; neighbours 3 O at 1.34–1.39 Å
B ×4 at 0.7016 0.5139 0.0458; neighbours 3 O at 1.35–1.38 Å
B ×4 at 0.6727 0.0502 0.3078; neighbours 4 O at 1.45–1.49 Å
B ×4 at 0.6035 0.8952 0.1031; neighbours 3 O at 1.34–1.38 Å
B ×4 at 0.5576 0.1863 0.4541; neighbours 3 O at 1.35–1.38 Å
O ×4 at 0.9394 0.4696 0.1990; neighbours 2 B at 1.36–1.45 Å, 2 Ag at 2.71–2.74 Å
O ×4 at 0.9645 0.3137 0.3988; neighbours 2 B at 1.39 Å, 1 Ag at 2.32 Å
O ×4 at 0.9142 0.7654 0.2567; neighbours 2 B at 1.35–1.47 Å, 1 Ag at 2.33 Å
O ×4 at 0.8500 0.1410 0.0554; neighbours 2 B at 1.37 Å
O ×4 at 0.8310 0.5446 0.3675; neighbours 2 B at 1.34–1.48 Å, 1 Ag at 2.60 Å
O ×4 at 0.7529 0.6057 0.1502; neighbours 2 B at 1.35–1.46 Å, 1 Ag at 2.56 Å
O ×4 at 0.7570 0.1236 0.2378; neighbours 2 B at 1.34–1.45 Å
O ×4 at 0.6768 0.9864 0.0399; neighbours 2 B at 1.38 Å, 1 Ag at 2.49 Å
O ×4 at 0.7336 0.9716 0.4281; neighbours 2 B at 1.36–1.47 Å, 1 Ag at 2.27 Å
O ×4 at 0.6101 0.4090 0.0595; neighbours 2 B at 1.38 Å
O ×4 at 0.6033 0.9133 0.2307; neighbours 2 B at 1.34–1.49 Å, 1 Ag at 2.53 Å
O ×4 at 0.5908 0.1808 0.3376; neighbours 2 B at 1.35–1.47 Å, 1 Ag at 2.70 Å
O ×4 at 0.5313 0.7891 0.0215; neighbours 2 B at 1.37 Å, 1 Ag at 2.70 Å
Volume 236.3 Å³ per formula unit, formation energy −2.384 eV/atom

---

### Ag3B5O9
Space group P2_12_12_1 (No. 19), 68 atoms in the conventional cell
Cell: a = 6.699 Å, b = 9.408 Å, c = 11.000 Å
Ag ×4 at 0.8134 0.7308 0.7710; neighbours 5 O at 2.16–2.69 Å
Ag ×4 at 0.5648 0.6891 0.9858; neighbours 4 O at 2.26–2.52 Å
Ag ×4 at 0.0299 0.6038 0.5747; neighbours 4 O at 2.34–2.50 Å
B ×4 at 0.5286 0.9679 0.7378; neighbours 4 O at 1.46–1.48 Å
B ×4 at 0.2954 0.7666 0.7871; neighbours 3 O at 1.36–1.40 Å
B ×4 at 0.8528 0.0268 0.6253; neighbours 4 O at 1.44–1.51 Å
B ×4 at 0.7942 0.4272 0.8809; neighbours 4 O at 1.45–1.48 Å
B ×4 at 0.5005 0.5762 0.5661; neighbours 3 O at 1.36 Å
O ×4 at 0.9377 0.5351 0.8400; neighbours 2 B at 1.46 Å, 1 Ag at 2.16 Å
O ×4 at 0.6762 0.6076 0.5094; neighbours 2 B at 1.36–1.46 Å, 1 Ag at 2.48 Å
O ×4 at 0.4557 0.8497 0.8152; neighbours 2 B at 1.36–1.48 Å, 2 Ag at 2.52–2.69 Å
O ×4 at 0.7375 0.9417 0.7090; neighbours 2 B at 1.44 Å, 1 Ag at 2.16 Å
O ×4 at 0.7344 0.8256 0.1200; neighbours 2 B at 1.40–1.51 Å, 2 Ag at 2.26–2.50 Å
O ×4 at 0.3392 0.5278 0.5012; neighbours 2 B at 1.37–1.49 Å, 1 Ag at 2.34 Å
O ×4 at 0.4913 0.5981 0.6892; neighbours 2 B at 1.37–1.47 Å, 1 Ag at 2.65 Å
O ×4 at 0.1760 0.7946 0.6898; neighbours 2 B at 1.36–1.48 Å, 2 Ag at 2.40–2.66 Å
O ×4 at 0.4086 0.9803 0.6276; neighbours 2 B at 1.45 Å, 2 Ag at 2.33–2.50 Å
Volume 173.3 Å³ per formula unit, formation energy −2.060 eV/atom